Average voltages against Ca, lowest structures at 0 K (computed, ±0.13 V)

- MnO4: step Ca2MnO4 to Ca3MnO4, Ca per unit of it 2 to 3, voltage against Ca metal 2.13 V
- MnPO4: step MnPO4 to CaMn2P2O8, Ca per unit of it 0 to 0.5, voltage against Ca metal 3.67 V
- MnP2O7: step MnP2O7 to CaMnP2O7, Ca per unit of it 0 to 1, voltage against Ca metal 4.38 V
- MnSi2O6: step CaMn2Si4O12 to CaMnSi2O6, Ca per unit of it 0.5 to 1, voltage against Ca metal 3.53 V
- Mn2O3: step Mn2O3 to CaMn4O6, Ca per unit of it 0 to 0.5, voltage against Ca metal 2.31 V
- Mn2O7: step Ca3Mn2O7 to Ca4Mn2O7, Ca per unit of it 3 to 4, voltage against Ca metal 2.31 V

* * *

| composition without Ca | step | Ca per unit of it | voltage against Ca metal (V) | ± (V) |
| --- | --- | --- | --- | --- |
| MoO3 | MoO3 to CaMoO3 | 0 to 1 | 2.54 | 0.12 |
| Na2Fe2P3O12 | Na4CaFe4P6O24 to Na2CaFe2P3O12 | 0.5 to 1 | 3.24 | 0.18 |
| Na9Fe10Si20O60 | Na9Fe10Si20O60 to Na9CaFe10Si20O60 | 0 to 1 | 4.12 | 0.4 |
| NbO2 | NbO2 to CaNb2O4 | 0 to 0.5 | 1.98 | 0.12 |